Crystal structure (calculated, ±1.2 kcal/mol per atom)

Ho4RhCd
Space group F-43m (No. 216), 96 atoms in the conventional cell
Cell: a = 13.407 Å
Ho ×24 at 0.5000 0.5000 0.6859; neighbours 2 Cd at 3.22 Å, 2 Rh at 3.44 Å, 10 Ho at 3.44–3.55 Å
Ho ×24 at 0.2500 0.7500 0.9393; neighbours 2 Rh at 2.77 Å, 2 Cd at 3.44 Å, 10 Ho at 3.55–3.59 Å
Ho ×16 at 0.1000 0.9000 0.1000; neighbours 3 Rh at 2.79 Å, 3 Cd at 3.36 Å, 9 Ho at 3.44–3.79 Å
Cd ×16 at 0.3306 0.3306 0.6694; neighbours 3 Cd at 3.06 Å, 9 Ho at 3.22–3.44 Å
Rh ×16 at 0.3921 0.8921 0.6079; neighbours 9 Ho at 2.77–3.44 Å
Volume 150.6 Å³ per formula unit, formation energy −67 kcal/mol


Crystal structures (±0.05 eV/atom)

### TmCu4Al8
Space group I4/mmm (No. 139), 26 atoms in the conventional cell
Cell: a = 8.737 Å, c = 5.106 Å
Tm ×2 at 0.0000 0.0000 0.0000; neighbours 12 Al at 3.03–3.19 Å, 8 Cu at 3.34 Å
Al ×8 at 0.2180 0.0000 0.5000; neighbours 4 Cu at 2.55 Å, 6 Al at 2.69–2.80 Å, 2 Tm at 3.19 Å
Al ×8 at 0.5000 0.1533 0.5000; neighbours 4 Cu at 2.67 Å, 5 Al at 2.68–2.80 Å, 1 Tm at 3.03 Å
Cu ×8 at 0.2500 0.2500 0.2500; neighbours 8 Al at 2.55–2.67 Å, 2 Cu at 2.55 Å, 2 Tm at 3.34 Å
Volume 194.9 Å³ per formula unit, formation energy -0.306 eV/atom

### B12S
Space group R3m (No. 160), 39 atoms in the conventional cell
Cell: a = 5.553 Å, c = 12.289 Å
B ×9 at 0.1712 0.8288 0.6346; neighbours 5 B at 1.74–1.78 Å, 1 S at 1.79 Å
B ×9 at 0.2232 0.4465 0.7740; neighbours 6 B at 1.71–1.84 Å
B ×9 at 0.8420 0.1580 0.3515; neighbours 5 B at 1.74–1.84 Å
B ×9 at 0.7837 0.8919 0.8803; neighbours 6 B at 1.71–1.81 Å
S ×3 at 0.0000 0.0000 0.5779; neighbours 3 B at 1.79 Å
Volume 109.4 Å³ per formula unit, formation energy 0.003 eV/atom

### Rb4CdCl6
Space group P1 (No. 1), 22 atoms in the conventional cell
Cell: a = 7.833 Å, b = 8.325 Å, c = 11.700 Å, α = 108.34 °, β = 99.29 °, γ = 95.25 °
Rb ×1 at 0.4430 0.1720 0.9254; neighbours 8 Cl at 3.13–3.84 Å
Rb ×1 at 0.5624 0.8312 0.0777; neighbours 8 Cl at 3.10–3.61 Å
Rb ×1 at 0.9931 0.7929 0.6150; neighbours 7 Cl at 3.20–3.67 Å
Rb ×1 at 0.5637 0.4622 0.3120; neighbours 6 Cl at 3.12–3.32 Å
Rb ×1 at 0.6982 0.1296 0.6578; neighbours 6 Cl at 3.12–3.37 Å
Rb ×1 at 0.0062 0.2034 0.3900; neighbours 7 Cl at 3.19–3.74 Å
Rb ×1 at 0.4395 0.5318 0.6911; neighbours 6 Cl at 3.10–3.44 Å
Rb ×1 at 0.2992 0.8612 0.3421; neighbours 6 Cl at 3.12–3.48 Å
Cd ×1 at 0.0260 0.5379 0.9692; neighbours 5 Cl at 2.48–2.71 Å
Cd ×1 at 0.9876 0.0252 0.0105; neighbours 6 Cl at 2.57–3.03 Å
Cl ×1 at 0.7036 0.4620 0.8991; neighbours 1 Cd at 2.48 Å, 4 Rb at 3.14–3.52 Å
Cl ×1 at 0.2822 0.1204 0.6084; neighbours 6 Rb at 3.21–3.59 Å
Cl ×1 at 0.0447 0.2014 0.8671; neighbours 2 Cd at 2.61–2.71 Å, 3 Rb at 3.13–3.67 Å
Cl ×1 at 0.3093 0.5360 0.1015; neighbours 1 Cd at 2.50 Å, 4 Rb at 3.12–3.45 Å
Cl ×1 at 0.7185 0.8732 0.3945; neighbours 6 Rb at 3.19–3.61 Å
Cl ×1 at 0.9590 0.8093 0.1336; neighbours 2 Cd at 2.62–2.65 Å, 3 Rb at 3.10–3.62 Å
Cl ×1 at 0.7645 0.4266 0.5533; neighbours 5 Rb at 3.12–3.27 Å
Cl ×1 at 0.2907 0.1154 0.1564; neighbours 1 Cd at 2.58 Å, 5 Rb at 3.25–3.74 Å
Cl ×1 at 0.7976 0.2165 0.1362; neighbours 1 Cd at 2.57 Å, 4 Rb at 3.19–3.36 Å
Cl ×1 at 0.2379 0.5700 0.4530; neighbours 5 Rb at 3.10–3.30 Å
Cl ×1 at 0.7085 0.8826 0.8374; neighbours 1 Cd at 2.62 Å, 5 Rb at 3.23–3.64 Å
Cl ×1 at 0.1647 0.7392 0.8690; neighbours 2 Cd at 2.58–3.03 Å, 4 Rb at 3.24–3.84 Å
Volume 353.2 Å³ per formula unit, formation energy -1.974 eV/atom